# Crystal structures (calculated, ±0.04 eV per atom)

SrCaU2O8
Space group R-3m (No. 166), 36 atoms in the conventional cell
Cell: a = 3.886 Å, c = 35.911 Å
Sr ×3 at 0.6667 0.3333 0.3333
Ca ×3 at 0.0000 0.0000 0.5000
U ×6 at 0.3333 0.6667 0.4191
O ×6 at 0.6667 0.3333 0.4055
O ×6 at 0.0000 0.0000 0.5669
O ×6 at 0.3333 0.6667 0.3645
O ×6 at 0.6667 0.3333 0.5265
Volume 156.5 Å³ per formula unit, formation energy -41.79 eV per formula unit

---

SrCa3V4O12
Space group Pm (No. 6), 20 atoms in the conventional cell
Cell: a = 5.333 Å, b = 7.550 Å, c = 5.337 Å, β = 90.01 °
Sr ×1 at 0.4968 0.5000 0.4865
Ca ×1 at 0.9999 0.5000 0.9790
Ca ×1 at 0.5052 0.0000 0.5214
Ca ×1 at 0.9995 0.0000 0.0199
V ×2 at 0.4988 0.2477 0.0003
V ×2 at 0.0011 0.2478 0.4992
O ×1 at 0.5496 0.5000 0.9924
O ×1 at 0.9641 0.5000 0.5183
O ×1 at 0.4506 0.0000 0.0069
O ×1 at 0.0507 0.0000 0.4804
O ×2 at 0.2741 0.7381 0.7258
O ×2 at 0.2192 0.2785 0.2194
O ×2 at 0.7225 0.2267 0.2771
O ×2 at 0.7760 0.7814 0.7758
Volume 214.9 Å³ per formula unit, formation energy -59.29 eV per formula unit

---

SrCaYVO6
Space group F-43m (No. 216), 40 atoms in the conventional cell
Cell: a = 8.046 Å
Sr ×4 at 0.5000 0.0000 0.5000
Ca ×4 at 0.0000 0.0000 0.5000
Y ×4 at 0.7500 0.7500 0.2500
V ×4 at 0.2500 0.2500 0.7500
O ×24 at 0.4810 0.7500 0.2500
Volume 130.2 Å³ per formula unit, formation energy -30.84 eV per formula unit
Same arrangement of atoms: NaPrHfNbO6, NaEuTiSnO6, CaEuYVO6, KNdFeZrO6

---

Sr2CaWO6
Space group I4/m (No. 87), 20 atoms in the conventional cell
Cell: a = 5.726 Å, c = 8.330 Å
Sr ×4 at 0.5000 0.0000 0.2500
Ca ×2 at 0.5000 0.5000 0.0000
W ×2 at 0.5000 0.5000 0.5000
O ×8 at 0.2082 0.3371 0.5000
O ×4 at 0.0000 0.0000 0.2309
Volume 136.5 Å³ per formula unit, formation energy -30.54 eV per formula unit
Same arrangement of atoms: Sr2NiWO6, Sr2NiOsO6, Sr2CuMoO6, Ba2GdTaO6

---

Sr2CaWO6
Space group Fm-3m (No. 225), 40 atoms in the conventional cell
Cell: a = 8.227 Å
Sr ×8 at 0.7500 0.2500 0.2500
Ca ×4 at 0.5000 0.0000 0.0000
W ×4 at 0.5000 0.0000 0.5000
O ×24 at 0.5000 0.0000 0.2684
Volume 139.2 Å³ per formula unit, formation energy -30.02 eV per formula unit
Same arrangement of atoms: Rb2AgEuCl6, Rb2KLaCl6, Rb2NaErF6, Cs2KAsCl6

---

Sr2CaWO6
Space group C2/m (No. 12), 20 atoms in the conventional cell
Cell: a = 9.928 Å, b = 5.765 Å, c = 5.835 Å, β = 124.79 °
Sr ×4 at 0.2526 0.0000 0.2655
Ca ×2 at 0.0000 0.5000 0.0000
W ×2 at 0.5000 0.5000 0.5000
O ×8 at 0.4489 0.2668 0.6743
O ×4 at 0.2750 0.5000 0.1852
Volume 137.1 Å³ per formula unit, formation energy -30.61 eV per formula unit